Relaxed crystal structures (computed, ±1.2 kcal/mol per atom)

CsHoNb6Br18
Space group P-31c (No. 163), 52 atoms in the conventional cell
Cell: a = 9.637 Å, c = 18.054 Å
Cs ×2 at 0.3333 0.6667 0.7500
Ho ×2 at 0.6667 0.3333 0.7500
Nb ×12 at 0.8454 0.0371 0.5663
Br ×12 at 0.6295 0.0793 0.6612
Br ×12 at 0.0440 0.2345 0.6620
Br ×12 at 0.2781 0.4242 0.5010
Volume 726.0 Å³ per formula unit, formation energy -788 kcal/mol

Ba2DyBiO6
Space group Pn-3 (No. 201), 40 atoms in the conventional cell, origin choice 2
Cell: a = 8.559 Å
Ba ×2 at 0.2500 0.2500 0.2500
Ba ×6 at 0.7500 0.7500 0.2500
Dy ×4 at 0.0000 0.0000 0.0000
Bi ×4 at 0.5000 0.5000 0.5000
O ×24 at 0.9854 0.0156 0.2581
Volume 156.7 Å³ per formula unit, formation energy -628 kcal/mol

VPNO6
Space group P1 (No. 1), 18 atoms in the conventional cell
Cell: a = 5.269 Å, b = 6.729 Å, c = 7.589 Å, α = 95.30 °, β = 95.44 °, γ = 112.46 °
V ×1 at 0.5554 0.3026 0.8067
V ×1 at 0.3163 0.7109 0.2068
P ×1 at 0.7847 0.5266 0.1921
P ×1 at 0.2025 0.4739 0.8187
N ×1 at 0.9117 0.8624 0.5886
N ×1 at 0.0183 0.1491 0.2511
O ×1 at 0.7007 0.3281 0.0384
O ×1 at 0.3419 0.6809 0.9504
O ×1 at 0.9113 0.4396 0.7348
O ×1 at 0.5281 0.5268 0.2637
O ×1 at 0.2138 0.2800 0.9087
O ×1 at 0.9561 0.7387 0.1249
O ×1 at 0.3947 0.4648 0.6753
O ×1 at 0.0105 0.4957 0.3185
O ×1 at 0.4607 0.0626 0.7145
O ×1 at 0.5107 0.9449 0.3125
O ×1 at 0.1474 0.1460 0.3679
O ×1 at 0.8434 0.8667 0.7265
Volume 122.5 Å³ per formula unit, formation energy -350 kcal/mol

Ca2SnN2
Space group Cmce (No. 64), 40 atoms in the conventional cell
Cell: a = 5.057 Å, b = 11.181 Å, c = 11.991 Å
Ca ×8 at 0.0000 0.4605 0.8615
Ca ×8 at 0.0000 0.1382 0.9531
Sn ×8 at 0.0000 0.2573 0.6854
N ×8 at 0.0000 0.4387 0.6423
N ×8 at 0.0000 0.1521 0.5450
Volume 84.7 Å³ per formula unit, formation energy -86 kcal/mol

K2CuGaF6
Space group Fm-3m (No. 225), 40 atoms in the conventional cell
Cell: a = 8.169 Å
K ×8 at 0.2500 0.2500 0.2500
Ga ×4 at 0.0000 0.5000 0.0000
Cu ×4 at 0.0000 0.0000 0.0000
F ×24 at 0.7302 0.5000 0.5000
Volume 136.3 Å³ per formula unit, formation energy -625 kcal/mol

CoSn2O6F6
Space group P-1 (No. 2), 15 atoms in the conventional cell
Cell: a = 5.401 Å, b = 6.103 Å, c = 7.513 Å, α = 79.37 °, β = 82.31 °, γ = 86.32 °
Co ×1 at 0.0000 0.0000 0.0000
Sn ×2 at 0.4747 0.3352 0.8430
O ×2 at 0.7311 0.1066 0.4427
O ×2 at 0.9078 0.2163 0.3715
O ×2 at 0.8539 0.7503 0.1476
F ×2 at 0.6884 0.0605 0.8501
F ×2 at 0.6362 0.3543 0.0665
F ×2 at 0.6624 0.5074 0.6446
Volume 241.0 Å³ per formula unit, formation energy -514 kcal/mol